# Relaxed crystal structure (calculated, machine-learned potential, ±0.05 eV/atom)

### Pr7Ni2Si5
Space group Pnma (No. 62), 56 atoms in the conventional cell
Cell: a = 22.928 Å, b = 4.240 Å, c = 13.564 Å
Pr ×4 at 0.4785 0.7500 0.8826; neighbours 2 Ni at 2.97 Å, 5 Si at 3.02–3.42 Å, 10 Pr at 3.55–4.24 Å
Pr ×4 at 0.1335 0.7500 0.4736; neighbours 2 Ni at 3.02 Å, 6 Si at 3.09–3.11 Å, 9 Pr at 3.53–4.24 Å
Pr ×4 at 0.1159 0.7500 0.7482; neighbours 6 Si at 3.07–3.19 Å, 2 Ni at 3.07 Å, 9 Pr at 3.62–4.24 Å
Pr ×4 at 0.2743 0.7500 0.6019; neighbours 2 Ni at 3.00 Å, 5 Si at 3.06–3.22 Å, 10 Pr at 3.62–4.24 Å
Pr ×4 at 0.4323 0.7500 0.4543; neighbours 1 Ni at 2.93 Å, 5 Si at 3.10 Å, 11 Pr at 3.68–4.36 Å
Pr ×4 at 0.1031 0.7500 0.1875; neighbours 1 Ni at 2.91 Å, 5 Si at 3.09–3.32 Å, 11 Pr at 3.71–4.36 Å
Pr ×4 at 0.2640 0.7500 0.3358; neighbours 2 Ni at 2.90 Å, 5 Si at 3.11–3.20 Å, 10 Pr at 3.53–4.24 Å
Si ×4 at 0.9939 0.7500 0.8420; neighbours 2 Ni at 2.50 Å, 7 Pr at 3.07–3.11 Å
Si ×4 at 0.4284 0.7500 0.1017; neighbours 1 Ni at 2.40 Å, 1 Si at 2.48 Å, 7 Pr at 3.02–3.19 Å
Si ×4 at 0.3212 0.7500 0.1232; neighbours 1 Ni at 2.39 Å, 1 Si at 2.48 Å, 7 Pr at 3.06–3.17 Å
Si ×4 at 0.1662 0.7500 0.9674; neighbours 1 Ni at 2.45 Å, 8 Pr at 3.10–3.32 Å
Si ×4 at 0.3347 0.7500 0.8161; neighbours 1 Ni at 2.49 Å, 8 Pr at 3.09–3.42 Å
Ni ×4 at 0.4811 0.7500 0.2546; neighbours 3 Si at 2.40–2.50 Å, 6 Pr at 2.91–3.07 Å
Ni ×4 at 0.2729 0.7500 0.9672; neighbours 3 Si at 2.39–2.49 Å, 6 Pr at 2.90–3.02 Å
Volume 329.7 Å³ per formula unit, formation energy −0.739 eV/atom


# Relaxed crystal structures (±5 kJ/mol per atom)

Pr3Ni6Si2
Space group Im-3m (No. 229), 44 atoms in the conventional cell
Cell: a = 8.901 Å
Pr ×12 at 0.5000 0.5000 0.2144
Si ×8 at 0.7500 0.7500 0.2500
Ni ×24 at 0.3310 0.3310 0.0000
Volume 176.3 Å³ per formula unit, formation energy -594 kJ/mol

PrNi2Si2
Space group I4/mmm (No. 139), 10 atoms in the conventional cell
Cell: a = 4.032 Å, c = 9.615 Å
Pr ×2 at 0.5000 0.5000 0.5000
Si ×4 at 0.0000 0.0000 0.6294
Ni ×4 at 0.0000 0.5000 0.7500
Volume 78.2 Å³ per formula unit, formation energy -398 kJ/mol

Pr6Ni3Sn14
Space group Pmm2 (No. 25), 23 atoms in the conventional cell
Cell: a = 4.497 Å, b = 4.516 Å, c = 27.195 Å
Pr ×1 at 0.5000 0.0000 0.1865
Pr ×1 at 0.0000 0.0000 0.6838
Pr ×1 at 0.0000 0.0000 0.3144
Pr ×1 at 0.5000 0.0000 0.8154
Pr ×1 at 0.0000 0.5000 0.0009
Pr ×1 at 0.5000 0.5000 0.4996
Ni ×1 at 0.0000 0.5000 0.8713
Ni ×1 at 0.0000 0.5000 0.1305
Ni ×1 at 0.5000 0.5000 0.6277
Sn ×1 at 0.5000 0.0000 0.4052
Sn ×1 at 0.0000 0.0000 0.9112
Sn ×1 at 0.0000 0.0000 0.0908
Sn ×1 at 0.5000 0.0000 0.5878
Sn ×1 at 0.5000 0.5000 0.0907
Sn ×1 at 0.0000 0.5000 0.5877
Sn ×1 at 0.0000 0.5000 0.4050
Sn ×1 at 0.5000 0.5000 0.9114
Sn ×1 at 0.5000 0.5000 0.2896
Sn ×1 at 0.0000 0.5000 0.7808
Sn ×1 at 0.0000 0.5000 0.2217
Sn ×1 at 0.5000 0.5000 0.7183
Sn ×1 at 0.5000 0.0000 0.0012
Sn ×1 at 0.0000 0.0000 0.4969
Volume 552.3 Å³ per formula unit, formation energy -1603 kJ/mol

PrNiSn
Space group P-62m (No. 189), 9 atoms in the conventional cell
Cell: a = 7.351 Å, c = 4.020 Å
Pr ×3 at 0.0000 0.5872 0.0000
Ni ×2 at 0.6667 0.3333 0.5000
Ni ×1 at 0.0000 0.0000 0.0000
Sn ×3 at 0.7509 0.7509 0.5000
Volume 62.7 Å³ per formula unit, formation energy -217 kJ/mol